Crystal structure (computed, from a machine-learned potential, ±0.05 eV per atom)

MgFeHO2
Space group P3m1 (No. 156), 5 atoms in the conventional cell
Cell: a = 3.083 Å, c = 7.267 Å
Mg ×1 at 0.6667 0.3333 0.3162; neighbours 3 O at 2.10 Å
Fe ×1 at 0.6667 0.3333 0.9663; neighbours 6 O at 2.03–2.28 Å
H ×1 at 0.3333 0.6667 0.6992; neighbours 1 O at 0.97 Å
O ×1 at 0.0000 0.0000 0.1618; neighbours 3 Mg at 2.10 Å, 3 Fe at 2.28 Å
O ×1 at 0.3333 0.6667 0.8326; neighbours 1 H at 0.97 Å, 3 Fe at 2.03 Å
Volume 59.8 Å³ per formula unit, formation energy -6.54 eV per formula unit

---

Crystal structures (±0.05 eV/atom)

MgFe4H4O8
Space group P1 (No. 1), 17 atoms in the conventional cell
Cell: a = 3.074 Å, b = 4.737 Å, c = 10.684 Å, α = 93.28 °, β = 92.29 °, γ = 91.42 °
Mg ×1 at 0.7246 0.0852 0.4829; neighbours 4 O at 1.92–2.04 Å
Fe ×1 at 0.1833 0.5666 0.3626; neighbours 4 O at 1.90–2.14 Å
Fe ×1 at 0.2135 0.0214 0.8854; neighbours 6 O at 1.99–2.10 Å
Fe ×1 at 0.6874 0.5142 0.6590; neighbours 6 O at 2.03–2.35 Å
Fe ×1 at 0.7383 0.9693 0.1139; neighbours 6 O at 1.91–2.21 Å
H ×1 at 0.2067 0.9555 0.6616; neighbours 1 O at 1.00 Å
H ×1 at 0.2491 0.5233 0.1318; neighbours 1 O at 1.00 Å
H ×1 at 0.1329 0.0736 0.2959; neighbours 1 O at 0.97 Å
H ×1 at 0.7194 0.4593 0.8877; neighbours 1 O at 0.99 Å
O ×1 at 0.1852 0.7953 0.7178; neighbours 1 H at 1.00 Å, 3 Fe at 2.03–2.15 Å
O ×1 at 0.2509 0.7027 0.1861; neighbours 1 H at 1.00 Å, 3 Fe at 2.04–2.19 Å
O ×1 at 0.8630 0.1731 0.3038; neighbours 1 H at 0.97 Å, 1 Mg at 2.04 Å, 2 Fe at 2.14–2.21 Å
O ×1 at 0.7158 0.2879 0.8298; neighbours 1 H at 0.99 Å, 3 Fe at 2.10–2.17 Å
O ×1 at 0.2397 0.2356 0.5743; neighbours 2 Mg at 1.93–1.94 Å, 2 Fe at 2.03–2.35 Å
O ×1 at 0.2464 0.1928 0.0666; neighbours 3 Fe at 1.93–2.05 Å
O ×1 at 0.6907 0.6791 0.4628; neighbours 3 Fe at 1.90–2.28 Å, 1 Mg at 1.92 Å
O ×1 at 0.7152 0.7999 0.9468; neighbours 3 Fe at 1.91–2.00 Å
Volume 155.1 Å³ per formula unit, formation energy -1.501 eV/atom

MgFe4H4O8
Space group C2/m (No. 12), 34 atoms in the conventional cell
Cell: a = 15.290 Å, b = 3.243 Å, c = 7.914 Å, β = 93.60 °
Mg ×2 at 0.5000 0.5000 0.0000; neighbours 6 O at 2.08 Å
Fe ×4 at 0.5050 0.0000 0.3214; neighbours 5 O at 1.88–2.09 Å
Fe ×4 at 0.3393 0.5000 0.5501; neighbours 6 O at 2.10–2.20 Å
H ×4 at 0.6304 0.0000 0.8904; neighbours 1 O at 0.96 Å
H ×4 at 0.7468 0.0000 0.2431; neighbours 1 O at 0.96 Å
O ×4 at 0.5693 0.0000 0.9100; neighbours 1 H at 0.96 Å, 2 Mg at 2.09 Å, 1 Fe at 2.09 Å
O ×4 at 0.7354 0.0000 0.3607; neighbours 1 H at 0.96 Å, 3 Fe at 2.12 Å
O ×4 at 0.4123 0.0000 0.4672; neighbours 4 Fe at 1.88–2.10 Å
O ×4 at 0.4444 0.5000 0.7531; neighbours 3 Fe at 1.91–2.20 Å, 1 Mg at 2.08 Å
Volume 195.8 Å³ per formula unit, formation energy -1.560 eV/atom

MgFe2H18P2O18
Space group P-1 (No. 2), 41 atoms in the conventional cell
Cell: a = 5.335 Å, b = 7.185 Å, c = 10.162 Å, α = 97.79 °, β = 101.30 °, γ = 111.59 °
Mg ×1 at 0.0000 0.0000 0.0000; neighbours 6 O at 2.04–2.11 Å
Fe ×1 at 0.5000 0.0000 0.5000; neighbours 6 O at 1.98–2.02 Å
Fe ×1 at 0.5000 0.5000 0.5000; neighbours 6 O at 1.95–2.11 Å
P ×2 at 0.9794 0.0703 0.3271; neighbours 4 O at 1.53–1.54 Å
H ×2 at 0.9031 0.4259 0.7272; neighbours 1 O at 0.97 Å
H ×2 at 0.0703 0.6478 0.8154; neighbours 1 O at 0.98 Å
H ×2 at 0.5373 0.0100 0.1183; neighbours 1 O at 0.97 Å
H ×2 at 0.6825 0.0446 0.7978; neighbours 1 O at 0.98 Å
H ×2 at 0.1654 0.3823 0.9429; neighbours 1 O at 0.97 Å
H ×2 at 0.3191 0.4020 0.0934; neighbours 1 O at 0.97 Å
H ×2 at 0.6853 0.5078 0.2690; neighbours 1 O at 0.99 Å
H ×2 at 0.6038 0.6904 0.3139; neighbours 1 O at 0.99 Å
H ×2 at 0.8420 0.3270 0.4839; neighbours 1 O at 0.98 Å
O ×2 at 0.2380 0.3095 0.0035; neighbours 2 H at 0.97 Å, 1 Mg at 2.11 Å
O ×2 at 0.6617 0.0323 0.8898; neighbours 2 H at 0.97 Å, 1 Mg at 2.04 Å
O ×2 at 0.9328 0.4908 0.1977; neighbours 2 H at 0.97 Å
O ×2 at 0.4611 0.4608 0.6986; neighbours 2 H at 0.99 Å, 1 Fe at 2.11 Å
O ×2 at 0.6642 0.2984 0.5071; neighbours 1 H at 0.98 Å, 2 Fe at 1.95–1.98 Å
O ×2 at 0.7045 0.9471 0.3615; neighbours 1 P at 1.54 Å, 1 Fe at 2.02 Å
O ×2 at 0.0879 0.9066 0.8214; neighbours 1 P at 1.53 Å, 1 Mg at 2.05 Å
O ×2 at 0.8825 0.7155 0.5742; neighbours 1 P at 1.54 Å, 1 Fe at 1.97 Å
O ×2 at 0.8275 0.0441 0.6560; neighbours 1 P at 1.54 Å, 1 Fe at 2.01 Å
Volume 345.8 Å³ per formula unit, formation energy -1.572 eV/atom